# Relaxed crystal structures (computed, from a machine-learned potential, ±0.9 kcal/mol per atom)

### Sm2Ta2O9
Space group P-1 (No. 2), 13 atoms in the conventional cell
Cell: a = 3.849 Å, b = 6.581 Å, c = 7.844 Å, α = 110.36 °, β = 103.73 °, γ = 92.34 °
Sm ×2 at 0.2867 0.3141 0.6119
Ta ×2 at 0.0347 0.3079 0.0820
O ×2 at 0.0901 0.6598 0.1624
O ×2 at 0.6064 0.0493 0.4498
O ×1 at 0.0000 0.0000 0.0000
O ×2 at 0.5473 0.3469 0.1032
O ×2 at 0.1742 0.4240 0.3583
Volume 179.3 Å³ per formula unit, formation energy -941 kcal/mol

### Sm2TeO6
Space group P2_12_12_1 (No. 19), 36 atoms in the conventional cell
Cell: a = 5.347 Å, b = 9.186 Å, c = 10.066 Å
Sm ×4 at 0.0250 0.8962 0.0404
Sm ×4 at 0.0335 0.7820 0.6377
Te ×4 at 0.0406 0.5046 0.1445
O ×4 at 0.0748 0.1513 0.4753
O ×4 at 0.1661 0.0535 0.2097
O ×4 at 0.1822 0.3620 0.2584
O ×4 at 0.1894 0.3611 0.6765
O ×4 at 0.2255 0.8883 0.4328
O ×4 at 0.2454 0.4141 0.0072
Volume 123.6 Å³ per formula unit, formation energy -581 kcal/mol

### Sm2Te4O11
Space group C2/c (No. 15), 68 atoms in the conventional cell
Cell: a = 12.497 Å, b = 5.166 Å, c = 16.117 Å, β = 106.09 °
Sm ×8 at 0.6185 0.7456 0.0373
Te ×8 at 0.8706 0.7789 0.6278
Te ×8 at 0.1203 0.2259 0.7016
O ×4 at 0.0000 0.3561 0.7500
O ×8 at 0.9291 0.6156 0.5469
O ×8 at 0.3515 0.0554 0.8289
O ×8 at 0.2491 0.0640 0.6289
O ×8 at 0.0250 0.9098 0.0990
O ×8 at 0.2077 0.9602 0.4444
Volume 249.9 Å³ per formula unit, formation energy -800 kcal/mol

### Sm6Th4O17
Space group R3m (No. 160), 81 atoms in the conventional cell
Cell: a = 3.866 Å, c = 96.777 Å
Sm ×3 at 0.0000 0.0000 0.4983
Sm ×3 at 0.6667 0.3333 0.5333
Sm ×3 at 0.3333 0.6667 0.4675
Sm ×3 at 0.6667 0.3333 0.4324
Sm ×3 at 0.0000 0.0000 0.4015
Sm ×3 at 0.3333 0.6667 0.3665
Th ×3 at 0.6667 0.3333 0.3346
Th ×3 at 0.6667 0.3333 0.6341
Th ×3 at 0.3333 0.6667 0.5665
Th ×3 at 0.0000 0.0000 0.6002
O ×3 at 0.6667 0.3333 0.6585
O ×3 at 0.0000 0.0000 0.6246
O ×3 at 0.3333 0.6667 0.6418
O ×3 at 0.3333 0.6667 0.5907
O ×3 at 0.6667 0.3333 0.6079
O ×3 at 0.6667 0.3333 0.5574
O ×3 at 0.0000 0.0000 0.5743
O ×3 at 0.3333 0.6667 0.5379
O ×3 at 0.3333 0.6667 0.4913
O ×3 at 0.6667 0.3333 0.5108
O ×3 at 0.0000 0.0000 0.4720
O ×3 at 0.0000 0.0000 0.4253
O ×3 at 0.3333 0.6667 0.4448
O ×3 at 0.6667 0.3333 0.4060
O ×3 at 0.6667 0.3333 0.3589
O ×3 at 0.0000 0.0000 0.3789
O ×3 at 0.3333 0.6667 0.3422
Volume 417.6 Å³ per formula unit, formation energy -2432 kcal/mol

### SmTiO3
Space group Pm-3m (No. 221), 5 atoms in the conventional cell
Cell: a = 3.880 Å
Sm ×1 at 0.5000 0.5000 0.5000
Ti ×1 at 0.0000 0.0000 0.0000
O ×3 at 0.5000 0.0000 0.0000
Volume 58.4 Å³ per formula unit, formation energy -400 kcal/mol

### Sm2TiO5
Space group Pnma (No. 62), 32 atoms in the conventional cell
Cell: a = 7.531 Å, b = 3.661 Å, c = 15.680 Å
Sm ×4 at 0.6458 0.2500 0.5744
Sm ×4 at 0.6149 0.2500 0.2384
Ti ×4 at 0.6460 0.2500 0.9167
O ×4 at 0.6162 0.7500 0.6699
O ×4 at 0.6130 0.7500 0.9526
O ×4 at 0.5796 0.7500 0.1472
O ×4 at 0.6429 0.7500 0.4874
O ×4 at 0.7755 0.2500 0.8198
Volume 108.1 Å³ per formula unit, formation energy -672 kcal/mol

### Sm2Ti2O7
Space group Fd-3m (No. 227), 88 atoms in the conventional cell, origin choice 2
Cell: a = 10.176 Å
Sm ×16 at 0.7500 0.2500 0.0000
Ti ×16 at 0.7500 0.7500 0.0000
O ×8 at 0.6250 0.1250 0.1250
O ×48 at 0.6250 0.4229 0.1250
Volume 131.7 Å³ per formula unit, formation energy -915 kcal/mol

### SmTiO3
Space group Pnma (No. 62), 20 atoms in the conventional cell
Cell: a = 5.650 Å, b = 7.665 Å, c = 5.428 Å
Sm ×4 at 0.9318 0.7500 0.0163
Ti ×4 at 0.5000 0.5000 0.0000
O ×8 at 0.3035 0.4499 0.6973
O ×4 at 0.4756 0.2500 0.1005
Volume 58.8 Å³ per formula unit, formation energy -405 kcal/mol